Crystal structures of Mg14CBi (calculated, from a machine-learned potential, ±10 kJ/mol)

A) P1, 361.0 Å³ per formula unit, relative energy 0.0 kJ/mol
   Mg: 9 to 12 Mg at 3.05–3.37 Å, 0 to 2 Bi at 3.06–3.33 Å, 0 to 1 C at 2.17–2.22 Å
   Bi: 11 Mg at 3.06–3.33 Å
   C: 6 Mg at 2.17–2.22 Å

B) P1, 367.5 Å³ per formula unit, relative energy 157.2 kJ/mol
   Mg: 8 to 12 Mg at 3.03–3.39 Å, 0 to 1 C at 2.15–2.17 Å, 0 to 2 Bi at 3.09–3.37 Å
   Bi: 1 C at 2.46 Å, 11 Mg at 3.09–3.37 Å
   C: 4 Mg at 2.15–2.17 Å, 1 Bi at 2.46 Å

C) Cm, 360.4 Å³ per formula unit, relative energy 8.1 kJ/mol
   Mg: 0 to 1 C at 2.19–2.22 Å, 10 to 12 Mg at 3.07–3.29 Å, 0 to 2 Bi at 3.11–3.28 Å
   Bi: 12 Mg at 3.11–3.28 Å
   C: 6 Mg at 2.19–2.22 Å